# CdSiP2 polymorphs (computed, from a machine-learned potential, ±3 kJ/mol)

a) I-42d, 83.5 Å³ per formula unit, energy above the lowest 0.0 kJ/mol
   Cd: 4 P at 2.55 Å
   Si: 4 P at 2.25 Å
   P: 2 Si at 2.25 Å, 2 Cd at 2.55 Å
b) Fm-3m, 67.6 Å³ per formula unit, energy above the lowest 338.3 kJ/mol
   Cd: 8 P at 2.80 Å
   P: 4 Cd at 2.80 Å

# Relaxed crystal structure (±3 kJ/mol per atom)

### Na4Cd2Si3O10
Space group C2/c (No. 15), 76 atoms in the conventional cell
Cell: a = 9.858 Å, b = 5.820 Å, c = 17.575 Å, β = 99.78 °
Na ×8 at 0.6744 0.8951 0.7431; neighbours 5 O at 2.28–2.88 Å
Na ×8 at 0.2454 0.9284 0.4397; neighbours 4 O at 2.22–2.33 Å
Cd ×8 at 0.5983 0.5984 0.5847; neighbours 5 O at 2.21–2.33 Å
Si ×4 at 0.5000 0.3812 0.7500; neighbours 4 O at 1.60–1.66 Å
Si ×8 at 0.5652 0.8946 0.3986; neighbours 4 O at 1.61–1.68 Å
O ×8 at 0.5912 0.7953 0.3127; neighbours 2 Si at 1.66–1.68 Å, 2 Na at 2.40–2.88 Å
O ×8 at 0.8913 0.9737 0.2881; neighbours 1 Si at 1.60 Å, 1 Cd at 2.26 Å, 2 Na at 2.28 Å
O ×8 at 0.4226 0.0369 0.3851; neighbours 1 Si at 1.61 Å, 1 Cd at 2.21 Å, 2 Na at 2.22–2.33 Å
O ×8 at 0.5607 0.3326 0.9524; neighbours 1 Si at 1.63 Å, 2 Cd at 2.22–2.33 Å, 1 Na at 2.33 Å
O ×8 at 0.3011 0.0519 0.0721; neighbours 1 Si at 1.62 Å, 1 Cd at 2.23 Å, 2 Na at 2.24–2.30 Å
Volume 248.4 Å³ per formula unit, formation energy -4585 kJ/mol

# Mg6CdSiO8 polymorphs (±2 kcal/mol)

a) Amm2, 163.6 Å³ per formula unit, relative energy 16.4 kcal/mol; a = 8.425 Å, b = 6.327 Å, c = 6.138 Å
   Mg: 6 O at 2.08–2.54 Å
   Cd: 6 O at 2.20 Å
   Si: 4 O at 1.69–2.01 Å
   O: 0 to 1 Si at 1.69–2.01 Å, 4 to 6 Mg at 2.08–2.54 Å, 0 to 2 Cd at 2.20 Å
b) Cm, 164.2 Å³ per formula unit, relative energy 0.0 kcal/mol; a = 6.011 Å, b = 6.228 Å, c = 8.775 Å, β = 90.9 °
   Mg: 5 to 6 O at 1.99–2.19 Å
   Cd: 6 O at 2.17–2.38 Å
   Si: 3 O at 1.66–1.96 Å
   O: 0 to 1 Si at 1.66–1.96 Å, 1 to 6 Mg at 1.99–2.19 Å, 0 to 2 Cd at 2.17–2.38 Å

# Mg6CdSi polymorphs (±1.2 kcal/mol)

a) Amm2, 166.2 Å³ per formula unit, relative energy 0.0 kcal/mol
   Mg: 1 Si at 3.00 Å, 2 Cd at 3.02 Å, 8 Mg at 3.03–3.23 Å
   Mg: 10 Mg at 3.05–3.15 Å, 2 Si at 3.06 Å
   Mg: 8 Mg at 2.95–3.23 Å, 2 Si at 2.99 Å, 2 Cd at 3.04–3.12 Å
   Mg: 10 Mg at 3.03–3.15 Å, 2 Cd at 3.06 Å
   Cd: 10 Mg at 3.02–3.12 Å
   Si: 8 Mg at 2.99–3.06 Å

b) Amm2, 165.4 Å³ per formula unit, relative energy 0.0 kcal/mol
   Mg: 2 Si at 3.02–3.10 Å, 2 Cd at 3.05–3.07 Å, 8 Mg at 3.05–3.24 Å
   Mg: 8 Mg at 3.01–3.30 Å, 2 Si at 3.04 Å, 2 Cd at 3.06 Å
   Mg: 10 Mg at 3.01–3.23 Å, 2 Si at 3.02 Å
   Mg: 10 Mg at 3.03–3.23 Å, 2 Cd at 3.04 Å
   Cd: 10 Mg at 3.04–3.07 Å
   Si: 10 Mg at 3.02–3.10 Å